Relaxed crystal structures (calculated, ±4 kJ/mol per atom)

### Nd2TeO6
Space group P2_12_12_1 (No. 19), 36 atoms in the conventional cell
Cell: a = 5.395 Å, b = 9.256 Å, c = 10.150 Å
Nd ×4 at 0.0264 0.1041 0.4584; neighbours 9 O at 2.31–3.31 Å
Nd ×4 at 0.0315 0.2180 0.8613; neighbours 7 O at 2.35–2.55 Å
Te ×4 at 0.5411 0.0045 0.6430; neighbours 6 O at 1.89–1.95 Å
O ×4 at 0.2535 0.4142 0.9919; neighbours 1 Te at 1.95 Å, 3 Nd at 2.37–2.55 Å
O ×4 at 0.2222 0.1114 0.0661; neighbours 1 Te at 1.94 Å, 3 Nd at 2.41–2.65 Å
O ×4 at 0.3067 0.3612 0.3243; neighbours 1 Te at 1.93 Å, 3 Nd at 2.36–3.13 Å
O ×4 at 0.1665 0.9460 0.2865; neighbours 1 Te at 1.89 Å, 2 Nd at 2.35–2.40 Å
O ×4 at 0.1807 0.6365 0.2431; neighbours 1 Te at 1.90 Å, 2 Nd at 2.35–2.38 Å
O ×4 at 0.0708 0.8504 0.0227; neighbours 1 Te at 1.91 Å, 3 Nd at 2.31–3.31 Å
Volume 126.7 Å³ per formula unit, formation energy -2426 kJ/mol

---

### Nd2Th3O9
Space group I-4m2 (No. 119), 28 atoms in the conventional cell
Cell: a = 3.933 Å, c = 27.788 Å
Nd ×4 at 0.5000 0.0000 0.9451; neighbours 6 O at 2.25–2.49 Å
Th ×4 at 0.0000 0.5000 0.6495; neighbours 8 O at 2.34–2.50 Å
Th ×2 at 0.5000 0.0000 0.7500; neighbours 8 O at 2.36–2.46 Å
O ×4 at 0.0000 0.0000 0.6041; neighbours 2 Th at 2.34 Å, 2 Nd at 2.39 Å
O ×4 at 0.5000 0.5000 0.6966; neighbours 4 Th at 2.36–2.46 Å
O ×4 at 0.0000 0.0000 0.9059; neighbours 2 Nd at 2.25 Å, 2 Th at 2.50 Å
O ×2 at 0.5000 0.5000 0.0000; neighbours 4 Nd at 2.49 Å
O ×4 at 0.0000 0.0000 0.7028; neighbours 4 Th at 2.36–2.46 Å
Volume 214.9 Å³ per formula unit, formation energy -5435 kJ/mol
Same arrangement of atoms: Ce3Dy2O9

---

### Nd2Th2O7
Space group Pmma (No. 51), 22 atoms in the conventional cell
Cell: a = 7.878 Å, b = 3.873 Å, c = 11.154 Å
Nd ×2 at 0.7500 0.5000 0.2321; neighbours 6 O at 2.28–2.39 Å
Nd ×2 at 0.0000 0.0000 0.5000; neighbours 6 O at 2.34–2.41 Å
Th ×2 at 0.7500 0.5000 0.7467; neighbours 8 O at 2.36–2.60 Å
Th ×2 at 0.0000 0.0000 0.0000; neighbours 8 O at 2.37–2.46 Å
O ×4 at 0.9671 0.5000 0.3733; neighbours 3 Nd at 2.32–2.41 Å, 1 Th at 2.60 Å
O ×2 at 0.2500 0.0000 0.1317; neighbours 4 Th at 2.36–2.46 Å
O ×4 at 0.0102 0.5000 0.1227; neighbours 3 Th at 2.37 Å, 1 Nd at 2.39 Å
O ×2 at 0.2500 0.0000 0.8754; neighbours 2 Nd at 2.28 Å, 2 Th at 2.41 Å
O ×2 at 0.7500 0.0000 0.6126; neighbours 2 Nd at 2.34 Å, 2 Th at 2.45 Å
Volume 170.2 Å³ per formula unit, formation energy -4204 kJ/mol

---

### Nd2TiO5
Space group Pnma (No. 62), 32 atoms in the conventional cell
Cell: a = 10.663 Å, b = 3.812 Å, c = 11.347 Å
Nd ×4 at 0.1054 0.7500 0.2803; neighbours 7 O at 2.34–2.48 Å
Nd ×4 at 0.3632 0.2500 0.4416; neighbours 7 O at 2.40–2.44 Å
Ti ×4 at 0.3165 0.2500 0.1232; neighbours 5 O at 1.77–1.99 Å
O ×4 at 0.4778 0.2500 0.1600; neighbours 1 Ti at 1.77 Å, 2 Nd at 2.44 Å
O ×4 at 0.2317 0.2500 0.2701; neighbours 1 Ti at 1.90 Å, 3 Nd at 2.34–2.40 Å
O ×4 at 0.2643 0.7500 0.1201; neighbours 2 Ti at 1.99 Å, 2 Nd at 2.44–2.48 Å
O ×4 at 0.0080 0.2500 0.8966; neighbours 4 Nd at 2.34–2.40 Å
O ×4 at 0.2753 0.2500 0.9614; neighbours 1 Ti at 1.89 Å, 3 Nd at 2.42 Å
Volume 115.3 Å³ per formula unit, formation energy -2842 kJ/mol

---

### Nd4Ti9O24
Space group Fddd (No. 70), 592 atoms in the conventional cell, origin choice 2
Cell: a = 13.930 Å, b = 14.398 Å, c = 35.133 Å
Nd ×32 at 0.0297 0.0227 0.3788
Nd ×16 at 0.3750 0.8750 0.7322
Nd ×16 at 0.3750 0.8750 0.5026
Ti ×32 at 0.1231 0.9048 0.7125
Ti ×32 at 0.7383 0.9910 0.6708
Ti ×32 at 0.8826 0.1251 0.5456
Ti ×32 at 0.7687 0.7485 0.8344
Ti ×16 at 0.8750 0.8750 0.4202
O ×32 at 0.5573 0.0411 0.3768
O ×32 at 0.8694 0.7829 0.4581
O ×32 at 0.7147 0.8683 0.4947
O ×32 at 0.4819 0.6310 0.5849
O ×32 at 0.1533 0.7436 0.4522
O ×32 at 0.1410 0.0009 0.4409
O ×32 at 0.2455 0.8729 0.4187
O ×32 at 0.4730 0.1083 0.8243
O ×32 at 0.3752 0.2488 0.7970
O ×32 at 0.7667 0.6327 0.4298
O ×32 at 0.0372 0.8922 0.7535
O ×16 at 0.6250 0.7134 0.6250
O ×16 at 0.8750 0.2488 0.3750
Volume 440.4 Å³ per formula unit, formation energy -12413 kJ/mol

---

### Nd19Ti20O60
Space group P1 (No. 1), 99 atoms in the conventional cell
Cell: a = 9.481 Å, b = 11.003 Å, c = 12.443 Å, α = 76.19 °, β = 75.30 °, γ = 73.32 °
Nd: neighbours 9 to 11 O at 2.33–3.33 Å
Ti: neighbours 6 O at 1.89–2.09 Å
O: neighbours 2 Ti at 1.89–2.09 Å, 2 to 4 Nd at 2.33–3.33 Å
Volume 1183.3 Å³ per formula unit, formation energy -33600 kJ/mol

---

### Nd2Ti4O11
Space group C2/c (No. 15), 68 atoms in the conventional cell
Cell: a = 13.433 Å, b = 5.068 Å, c = 12.664 Å, β = 108.59 °
Nd ×8 at 0.3031 0.5037 0.4068; neighbours 8 O at 2.34–2.62 Å
Ti ×8 at 0.1104 0.0577 0.3099; neighbours 6 O at 1.75–2.41 Å, 1 Ti at 2.87 Å
Ti ×8 at 0.9695 0.5527 0.0977; neighbours 6 O at 1.88–2.11 Å, 1 Ti at 2.89 Å
O ×8 at 0.2199 0.1658 0.2762; neighbours 1 Ti at 1.75 Å, 2 Nd at 2.38 Å
O ×8 at 0.8409 0.2303 0.5966; neighbours 2 Ti at 1.86–2.04 Å, 2 Nd at 2.35–2.56 Å
O ×8 at 0.5684 0.1487 0.5564; neighbours 2 Ti at 1.88–1.92 Å, 1 Nd at 2.41 Å
O ×8 at 0.0445 0.8614 0.1673; neighbours 3 Ti at 1.92–2.41 Å, 1 Nd at 2.61 Å
O ×8 at 0.8601 0.2787 0.0608; neighbours 2 Ti at 1.92–1.97 Å, 2 Nd at 2.34–2.62 Å
O ×4 at 0.0000 0.3487 0.2500; neighbours 4 Ti at 2.06–2.11 Å
Volume 204.3 Å³ per formula unit, formation energy -5755 kJ/mol

---

### Nd11Ti16O48
Space group P1 (No. 1), 150 atoms in the conventional cell
Cell: a = 5.389 Å, b = 5.399 Å, c = 63.326 Å, α = 90.04 °, β = 90.04 °, γ = 90.59 °
Nd: neighbours 10 to 12 O at 2.28–3.34 Å
Ti: neighbours 6 O at 1.66–2.62 Å
O: neighbours 2 Ti at 1.66–2.62 Å, 0 to 4 Nd at 2.28–3.34 Å
Volume 921.1 Å³ per formula unit, formation energy -24998 kJ/mol